Crystal structures of MnSb2F12 (computed, ±10 kJ/mol)

1) P-1, 205.9 Å³ per formula unit, relative energy 0.0 kJ/mol; a = 5.076 Å, b = 5.503 Å, c = 8.688 Å, α = 74.1 °, β = 89.6 °, γ = 62.9 °
   Mn (0.500, 0.500, 0.500): 6 F at 2.11 Å
   Sb (0.764, 0.012, 0.232): 6 F at 1.84–1.94 Å
   F (0.949, 0.239, 0.210): 1 Sb at 1.85 Å
   F (0.030, 0.762, 0.132): 1 Sb at 1.85 Å
   F (0.484, 0.775, 0.633): 1 Sb at 1.93 Å, 1 Mn at 2.12 Å
   F (0.965, 0.235, 0.569): 1 Sb at 1.94 Å, 1 Mn at 2.11 Å
   F (0.420, 0.229, 0.698): 1 Sb at 1.92 Å, 1 Mn at 2.12 Å
   F (0.524, 0.765, 0.944): 1 Sb at 1.84 Å

2) P-1, 205.5 Å³ per formula unit, relative energy 0.0 kJ/mol; a = 5.069 Å, b = 5.507 Å, c = 8.668 Å, α = 74.2 °, β = 89.7 °, γ = 63.0 °
   Mn (0.500, 0.500, 0.500): 6 F at 2.11 Å
   Sb (0.763, 0.012, 0.232): 6 F at 1.84–1.94 Å
   F (0.949, 0.238, 0.211): 1 Sb at 1.85 Å
   F (0.029, 0.763, 0.132): 1 Sb at 1.84 Å
   F (0.485, 0.776, 0.633): 1 Sb at 1.93 Å, 1 Mn at 2.12 Å
   F (0.965, 0.235, 0.569): 1 Sb at 1.94 Å, 1 Mn at 2.11 Å
   F (0.422, 0.229, 0.699): 1 Sb at 1.92 Å, 1 Mn at 2.12 Å
   F (0.525, 0.765, 0.945): 1 Sb at 1.84 Å